Crystal structures (calculated, machine-learned potential, ±0.05 eV per atom)

Sr2SmBiO6
Space group Pn-3 (No. 201), 40 atoms in the conventional cell, origin choice 2
Cell: a = 8.473 Å
Sr ×2 at 0.2500 0.2500 0.2500
Sr ×6 at 0.7500 0.7500 0.2500
Sm ×4 at 0.0000 0.0000 0.0000
Bi ×4 at 0.5000 0.5000 0.5000
O ×24 at 0.9639 0.0443 0.2614
Volume 152.1 Å³ per formula unit, formation energy -26.33 eV per formula unit
Same arrangement of atoms: Sr2BiNbO6, Eu2BiNbO6, Ca2YBiO6, Sr2YBiO6

BaFe2S3
Space group Cmcm (No. 63), 24 atoms in the conventional cell
Cell: a = 8.739 Å, b = 11.168 Å, c = 5.296 Å
Ba ×4 at 0.0000 0.8130 0.2500
Fe ×8 at 0.6526 0.0000 0.0000
S ×8 at 0.2066 0.8787 0.7500
S ×4 at 0.0000 0.6192 0.7500
Volume 129.2 Å³ per formula unit, formation energy -6.95 eV per formula unit

BaErMn2O5
Space group P4/nmm (No. 129), 18 atoms in the conventional cell, origin choice 2
Cell: a = 5.528 Å, c = 7.606 Å
Ba ×2 at 0.2500 0.7500 0.0000
Er ×2 at 0.2500 0.7500 0.5000
Mn ×2 at 0.2500 0.2500 0.2563
Mn ×2 at 0.2500 0.2500 0.7231
O ×8 at 0.4916 0.4916 0.6810
O ×2 at 0.2500 0.2500 0.9921
Volume 116.2 Å³ per formula unit, formation energy -25.68 eV per formula unit
Same arrangement of atoms: BaTbMn2O5, BaYMn2O5

Zn3In
Space group I4/mmm (No. 139), 8 atoms in the conventional cell
Cell: a = 4.112 Å, c = 8.210 Å
Zn ×4 at 0.0000 0.5000 0.2500
Zn ×2 at 0.0000 0.0000 0.5000
In ×2 at 0.5000 0.5000 0.5000
Volume 69.4 Å³ per formula unit, formation energy 0.28 eV per formula unit
Same arrangement of atoms: Eu3Ti, NaEu3, PdAg3, LiPb3